Crystal structures (computed, ±1.2 kcal/mol per atom)

Pb4Zr3TeO13
Space group R3m (No. 160), 63 atoms in the conventional cell
Cell: a = 7.545 Å, c = 18.547 Å
Zr ×9 at 0.8351 0.1649 0.6672; neighbours 6 O at 2.04–2.13 Å
Te ×3 at 0.6667 0.3333 0.8328; neighbours 6 O at 1.91 Å
Pb ×9 at 0.1683 0.8317 0.8393; neighbours 7 O at 2.29–2.79 Å
Pb ×3 at 0.3333 0.6667 0.6676; neighbours 7 O at 2.35–2.67 Å
O ×9 at 0.1986 0.3972 0.9667; neighbours 2 Zr at 2.11 Å, 2 Pb at 2.40–2.67 Å
O ×9 at 0.7885 0.5770 0.7762; neighbours 1 Te at 1.91 Å, 1 Zr at 2.11 Å, 2 Pb at 2.79 Å
O ×9 at 0.1320 0.2641 0.6938; neighbours 2 Zr at 2.04 Å, 2 Pb at 2.67–2.74 Å
O ×9 at 0.5452 0.0904 0.8899; neighbours 1 Te at 1.91 Å, 1 Zr at 2.13 Å, 2 Pb at 2.69 Å
O ×3 at 0.0000 0.0000 0.8743; neighbours 4 Pb at 2.29–2.35 Å
Volume 304.8 Å³ per formula unit, formation energy -1118 kcal/mol

Mo3WSe4S4
Space group P3m1 (No. 156), 12 atoms in the conventional cell
Cell: a = 3.209 Å, c = 33.975 Å
Mo ×1 at 0.6667 0.3333 0.0946; neighbours 6 Se at 2.51 Å
Mo ×1 at 0.6667 0.3333 0.4713; neighbours 6 S at 2.41 Å
Mo ×1 at 0.0000 0.0000 0.2861; neighbours 6 Se at 2.51 Å
W ×1 at 0.0000 0.0000 0.6509; neighbours 6 S at 2.41 Å
Se ×1 at 0.6667 0.3333 0.3358; neighbours 3 Mo at 2.51 Å
Se ×1 at 0.0000 0.0000 0.0450; neighbours 3 Mo at 2.51 Å
Se ×1 at 0.0000 0.0000 0.1443; neighbours 3 Mo at 2.51 Å
Se ×1 at 0.6667 0.3333 0.2364; neighbours 3 Mo at 2.51 Å
S ×1 at 0.6667 0.3333 0.6965; neighbours 3 W at 2.41 Å
S ×1 at 0.0000 0.0000 0.4258; neighbours 3 Mo at 2.41 Å
S ×1 at 0.0000 0.0000 0.5167; neighbours 3 Mo at 2.41 Å
S ×1 at 0.6667 0.3333 0.6053; neighbours 3 W at 2.42 Å
Volume 302.9 Å³ per formula unit, formation energy -225 kcal/mol

NiC4NBr3
Space group P1 (No. 1), 18 atoms in the conventional cell
Cell: a = 5.361 Å, b = 7.993 Å, c = 9.881 Å, α = 77.12 °, β = 89.88 °, γ = 89.32 °
Ni ×1 at 0.6132 0.0119 0.0051; neighbours 2 C at 1.87 Å, 2 Br at 2.34 Å
Ni ×1 at 0.1134 0.0113 0.0059; neighbours 2 C at 1.87 Å, 2 Br at 2.34 Å
C ×1 at 0.3633 0.3560 0.4357; neighbours 1 N at 1.16 Å, 1 Br at 1.79 Å
C ×1 at 0.8712 0.5871 0.5486; neighbours 1 N at 1.16 Å, 1 Br at 1.79 Å
C ×1 at 0.8585 0.3068 0.0858; neighbours 2 C at 1.24–1.34 Å
C ×1 at 0.8606 0.1574 0.0451; neighbours 1 C at 1.34 Å, 2 Ni at 1.87 Å
C ×1 at 0.8565 0.4465 0.1203; neighbours 1 C at 1.24 Å, 1 Br at 1.76 Å
C ×1 at 0.3662 0.7222 0.9166; neighbours 2 C at 1.24–1.35 Å
C ×1 at 0.3659 0.8680 0.9633; neighbours 1 C at 1.35 Å, 2 Ni at 1.87 Å
C ×1 at 0.3664 0.5839 0.8802; neighbours 1 C at 1.24 Å, 1 Br at 1.76 Å
Br ×1 at 0.3630 0.0351 0.1955; neighbours 2 Ni at 2.35 Å
Br ×1 at 0.3704 0.1479 0.5488; neighbours 1 C at 1.79 Å
Br ×1 at 0.3600 0.3878 0.8268; neighbours 1 C at 1.76 Å
Br ×1 at 0.8652 0.9876 0.8164; neighbours 2 Ni at 2.34 Å
Br ×1 at 0.9006 0.8128 0.4822; neighbours 1 C at 1.79 Å
Br ×1 at 0.8592 0.6448 0.1689; neighbours 1 C at 1.76 Å
N ×1 at 0.3587 0.4927 0.3644; neighbours 1 C at 1.16 Å
N ×1 at 0.8535 0.4402 0.5908; neighbours 1 C at 1.16 Å
Volume 206.4 Å³ per formula unit, formation energy 145 kcal/mol

Ag4BaZnO8
Space group P1 (No. 1), 14 atoms in the conventional cell
Cell: a = 5.739 Å, b = 5.773 Å, c = 6.945 Å, α = 83.01 °, β = 66.01 °, γ = 66.10 °
Ba ×1 at 0.9542 0.0152 0.0007; neighbours 11 O at 2.69–3.39 Å
Zn ×1 at 0.9993 0.9802 0.5021; neighbours 5 O at 1.98–2.20 Å
Ag ×1 at 0.7242 0.6390 0.7215; neighbours 5 O at 2.17–2.75 Å
Ag ×1 at 0.4238 0.3545 0.6959; neighbours 5 O at 1.95–2.56 Å
Ag ×1 at 0.5779 0.6582 0.3245; neighbours 5 O at 2.00–2.60 Å
Ag ×1 at 0.1948 0.3590 0.2988; neighbours 4 O at 1.98–2.16 Å
O ×1 at 0.6525 0.0314 0.7695; neighbours 2 Ag at 1.95–2.17 Å, 1 Zn at 2.04 Å, 1 Ba at 2.77 Å
O ×1 at 0.2801 0.7245 0.6206; neighbours 3 Ag at 2.02–2.75 Å, 1 Zn at 2.08 Å, 1 Ba at 2.79 Å
O ×1 at 0.0792 0.2677 0.6007; neighbours 3 Ag at 2.00–2.56 Å, 1 Zn at 2.14 Å, 1 Ba at 2.93 Å
O ×1 at 0.4004 0.9899 0.2134; neighbours 2 Ag at 2.00 Å, 2 Ba at 2.97–3.39 Å
O ×1 at 0.9924 0.7319 0.3327; neighbours 3 Ag at 1.98–2.62 Å, 1 Zn at 1.98 Å, 1 Ba at 2.69 Å
O ×1 at 0.7048 0.2888 0.3962; neighbours 2 Ag at 2.01 Å, 1 Zn at 2.20 Å, 1 Ba at 2.85 Å
O ×1 at 0.8721 0.5705 0.0196; neighbours 1 O at 1.45 Å, 2 Ag at 2.06–2.47 Å, 2 Ba at 2.77–3.06 Å
O ×1 at 0.1445 0.3892 0.0039; neighbours 1 O at 1.45 Å, 2 Ag at 2.06–2.16 Å, 2 Ba at 2.79–3.32 Å
Volume 191.9 Å³ per formula unit, formation energy -176 kcal/mol

CsNiF3
Space group P6_3/mmc (No. 194), 10 atoms in the conventional cell
Cell: a = 6.173 Å, c = 5.200 Å
Cs ×2 at 0.3333 0.6667 0.7500; neighbours 12 F at 3.10–3.30 Å
Ni ×2 at 0.0000 0.0000 0.0000; neighbours 6 F at 2.00 Å
F ×6 at 0.7148 0.8574 0.2500; neighbours 2 Ni at 2.00 Å, 4 Cs at 3.10–3.30 Å
Volume 85.8 Å³ per formula unit, formation energy -300 kcal/mol

Pm3Pd
Space group Immm (No. 71), 8 atoms in the conventional cell
Cell: a = 3.699 Å, b = 5.391 Å, c = 10.883 Å
Pm ×4 at 0.0000 0.0000 0.7938; neighbours 4 Pd at 2.91–4.18 Å, 11 Pm at 3.40–4.49 Å
Pm ×2 at 0.5000 0.0000 0.5000; neighbours 4 Pd at 3.27 Å, 10 Pm at 3.51–3.70 Å
Pd ×2 at 0.0000 0.5000 0.5000; neighbours 12 Pm at 2.91–4.18 Å
Volume 108.5 Å³ per formula unit, formation energy -34 kcal/mol